# Crystal structures (calculated, from a machine-learned potential, ±3 kJ/mol per atom)

### MgCu2Al2O6
Space group Cm (No. 8), 22 atoms in the conventional cell
Cell: a = 5.165 Å, b = 2.856 Å, c = 14.770 Å, β = 91.63 °
Mg ×2 at 0.3418 0.0000 0.1467; neighbours 6 O at 2.05–2.07 Å
Al ×2 at 0.4830 0.5000 0.5085; neighbours 6 O at 1.90–2.00 Å
Al ×2 at 0.0401 0.0000 0.9727; neighbours 5 O at 1.78–2.08 Å
Cu ×2 at 0.3487 0.0000 0.7091; neighbours 4 O at 1.82–2.06 Å
Cu ×2 at 0.0911 0.5000 0.3145; neighbours 3 O at 1.88–1.95 Å
O ×2 at 0.1416 0.5000 0.4407; neighbours 1 Cu at 1.88 Å, 3 Al at 1.94–2.00 Å
O ×2 at 0.3605 0.0000 0.9308; neighbours 3 Al at 1.78–1.80 Å
O ×2 at 0.3212 0.0000 0.5695; neighbours 3 Al at 1.90–1.94 Å, 1 Cu at 2.06 Å
O ×2 at 0.1642 0.5000 0.0666; neighbours 3 Mg at 2.05–2.07 Å, 2 Al at 2.08 Å
O ×2 at 0.0259 0.0000 0.2273; neighbours 2 Cu at 1.95 Å, 3 Mg at 2.05–2.07 Å
O ×2 at 0.0249 0.0000 0.7564; neighbours 3 Cu at 1.82 Å
Volume 108.9 Å³ per formula unit, formation energy -2340 kJ/mol

---

### MgCu2Al4O8
Space group R-3m (No. 166), 45 atoms in the conventional cell
Cell: a = 5.670 Å, c = 15.003 Å
Mg ×3 at 0.6667 0.3333 0.3333; neighbours 6 O at 2.11 Å
Al ×9 at 0.1667 0.3333 0.3333; neighbours 6 O at 1.83–1.94 Å
Al ×3 at 0.3333 0.6667 0.1667; neighbours 6 O at 2.03 Å
Cu ×6 at 0.6667 0.3333 0.1777; neighbours 4 O at 1.84–2.14 Å
O ×18 at 0.3053 0.1527 0.4090; neighbours 3 Al at 1.94–2.03 Å, 1 Mg at 2.11 Å, 1 Cu at 2.14 Å
O ×6 at 0.3333 0.6667 0.3885; neighbours 3 Al at 1.83 Å, 1 Cu at 1.84 Å
Volume 139.2 Å³ per formula unit, formation energy -3835 kJ/mol
Same arrangement of atoms: MgHg2Fe4O8, LiCd2Al4O8, MgCo2Fe4O8

---

### MgCu2Al4O8
Space group P1 (No. 1), 15 atoms in the conventional cell
Cell: a = 6.038 Å, b = 6.055 Å, c = 6.107 Å, α = 110.10 °, β = 103.88 °, γ = 114.12 °
Mg ×1 at 0.4565 0.4841 0.9698; neighbours 4 O at 1.98 Å
Al ×1 at 0.9537 0.9820 0.9672; neighbours 4 O at 1.79 Å
Al ×1 at 0.8165 0.4800 0.3307; neighbours 4 O at 1.76–1.81 Å
Al ×1 at 0.3847 0.5834 0.4895; neighbours 4 O at 1.76–1.78 Å
Al ×1 at 0.8774 0.3841 0.8034; neighbours 4 O at 1.75–1.78 Å
Cu ×1 at 0.1651 0.0104 0.4577; neighbours 2 O at 1.85 Å
Cu ×1 at 0.4151 0.9612 0.1812; neighbours 2 O at 1.84 Å
O ×1 at 0.1692 0.7088 0.4649; neighbours 2 Al at 1.76 Å, 1 Cu at 1.85 Å
O ×1 at 0.7262 0.2657 0.4696; neighbours 2 Al at 1.75 Å, 1 Cu at 1.84 Å
O ×1 at 0.0657 0.2299 0.8577; neighbours 2 Al at 1.78–1.80 Å, 1 Mg at 1.98 Å
O ×1 at 0.6922 0.3341 0.9841; neighbours 2 Al at 1.76–1.80 Å, 1 Mg at 1.98 Å
O ×1 at 0.6122 0.6297 0.3491; neighbours 2 Al at 1.77–1.81 Å, 1 Mg at 1.98 Å
O ×1 at 0.5966 0.7281 0.8237; neighbours 2 Al at 1.78–1.80 Å, 1 Mg at 1.98 Å
O ×1 at 0.0684 0.7475 0.9166; neighbours 2 Al at 1.77 Å, 1 Cu at 1.84 Å
O ×1 at 0.1254 0.2211 0.3099; neighbours 2 Al at 1.78 Å, 1 Cu at 1.85 Å
Volume 171.5 Å³ per formula unit, formation energy -3862 kJ/mol

---

### MgCu2Al4O8
Space group P1 (No. 1), 15 atoms in the conventional cell
Cell: a = 5.963 Å, b = 5.994 Å, c = 6.184 Å, α = 107.53 °, β = 108.06 °, γ = 110.33 °
Mg ×1 at 0.8790 0.5298 0.3846; neighbours 4 O at 1.87–2.16 Å
Al ×1 at 0.9582 0.1206 0.6335; neighbours 4 O at 1.68–1.91 Å
Al ×1 at 0.4321 0.6508 0.8149; neighbours 4 O at 1.70–1.89 Å
Al ×1 at 0.9194 0.5696 0.9023; neighbours 4 O at 1.71–1.82 Å
Al ×1 at 0.4162 0.1384 0.8060; neighbours 4 O at 1.74–1.89 Å
Cu ×1 at 0.3902 0.7350 0.3380; neighbours 3 O at 1.90–2.02 Å
Cu ×1 at 0.2051 0.1948 0.2458; neighbours 2 O at 1.89–1.96 Å
O ×1 at 0.8229 0.3312 0.5879; neighbours 2 Al at 1.76–1.79 Å, 1 Mg at 2.00 Å
O ×1 at 0.7688 0.7903 0.4333; neighbours 1 Al at 1.68 Å, 1 Mg at 1.87 Å, 1 Cu at 2.02 Å
O ×1 at 0.7606 0.3391 0.0114; neighbours 2 Al at 1.74–1.82 Å, 1 Mg at 1.99 Å
O ×1 at 0.7712 0.7684 0.9339; neighbours 2 Al at 1.70 Å
O ×1 at 0.2700 0.7072 0.0037; neighbours 2 Al at 1.76 Å, 1 Cu at 1.90 Å
O ×1 at 0.1985 0.1738 0.9323; neighbours 2 Al at 1.75–1.80 Å, 1 Cu at 1.89 Å
O ×1 at 0.3073 0.7944 0.6222; neighbours 2 Al at 1.78–1.80 Å, 1 Cu at 1.93 Å, 1 Mg at 2.16 Å
O ×1 at 0.2757 0.2818 0.6002; neighbours 3 Al at 1.89–1.91 Å, 1 Cu at 1.96 Å
Volume 175.1 Å³ per formula unit, formation energy -3710 kJ/mol